Relaxed crystal structures (computed, from a machine-learned potential, ±5 kJ/mol per atom)

EuCo2SiGe
Space group I4mm (No. 107), 10 atoms in the conventional cell
Cell: a = 3.954 Å, c = 10.189 Å
Eu ×2 at 0.0000 0.0000 0.0011; neighbours 5 Ge at 3.09–3.78 Å, 5 Si at 3.11–3.73 Å, 8 Co at 3.18–3.27 Å, 4 Eu at 3.95 Å
Co ×4 at 0.5000 0.0000 0.2460; neighbours 2 Si at 2.28 Å, 2 Ge at 2.36 Å, 4 Co at 2.80 Å, 4 Eu at 3.18–3.27 Å
Si ×2 at 0.5000 0.5000 0.1351; neighbours 4 Co at 2.28 Å, 1 Ge at 2.68 Å, 5 Eu at 3.11–3.73 Å
Ge ×2 at 0.0000 0.0000 0.3717; neighbours 4 Co at 2.36 Å, 1 Si at 2.68 Å, 5 Eu at 3.09–3.78 Å
Volume 79.7 Å³ per formula unit, formation energy -272 kJ/mol
Same arrangement of atoms: EuNi2SiGe, CeRh2SiGe

SiO2
Space group C2/m (No. 12), 96 atoms in the conventional cell
Cell: a = 19.171 Å, b = 18.740 Å, c = 4.914 Å, β = 99.59 °
Si ×8 at 0.2515 0.3085 0.9206; neighbours 4 O at 1.62–1.66 Å, 1 Si at 2.33 Å
Si ×8 at 0.1772 0.4248 0.6191; neighbours 4 O at 1.61–1.64 Å
Si ×4 at 0.0558 0.5000 0.4321; neighbours 4 O at 1.63–1.68 Å, 1 Si at 2.35 Å
Si ×4 at 0.4409 0.5000 0.5309; neighbours 4 O at 1.63–1.66 Å, 1 Si at 2.33 Å
Si ×8 at 0.3244 0.5749 0.7034; neighbours 4 O at 1.61–1.64 Å
O ×8 at 0.1818 0.3565 0.8200; neighbours 2 Si at 1.61 Å
O ×4 at 0.0253 0.5000 0.7337; neighbours 2 Si at 1.63–1.68 Å
O ×4 at 0.3263 0.5000 0.8752; neighbours 2 Si at 1.64 Å
O ×8 at 0.3212 0.3557 0.8970; neighbours 2 Si at 1.62 Å
O ×4 at 0.1782 0.5000 0.7888; neighbours 2 Si at 1.64 Å
O ×8 at 0.2497 0.5773 0.4857; neighbours 2 Si at 1.63 Å
O ×8 at 0.3929 0.4294 0.5524; neighbours 2 Si at 1.61 Å
O ×8 at 0.8960 0.4297 0.5988; neighbours 2 Si at 1.62 Å
O ×4 at 0.4814 0.5000 0.2615; neighbours 2 Si at 1.64–1.66 Å
O ×8 at 0.7483 0.7284 0.7758; neighbours 2 Si at 1.64 Å
Volume 54.4 Å³ per formula unit, formation energy -850 kJ/mol

Relaxed crystal structure (±0.7 kcal/mol per atom)

BaCo4YO7
Space group Cc (No. 9), 52 atoms in the conventional cell
Cell: a = 6.303 Å, b = 10.850 Å, c = 10.263 Å, β = 90.43 °
Ba ×4 at 0.4916 0.1670 0.9988; neighbours 12 O at 2.71–3.59 Å
Y ×4 at 0.4999 0.1692 0.6216; neighbours 6 O at 2.23–2.28 Å
Co ×4 at 0.4986 0.5060 0.0582; neighbours 4 O at 1.94–1.99 Å
Co ×4 at 0.4803 0.6732 0.8098; neighbours 4 O at 1.93–1.98 Å
Co ×4 at 0.7528 0.9102 0.8142; neighbours 4 O at 1.84–1.91 Å
Co ×4 at 0.2643 0.9246 0.8153; neighbours 4 O at 1.93–1.99 Å
O ×4 at 0.5297 0.0080 0.7627; neighbours 2 Co at 1.84–1.98 Å, 1 Y at 2.28 Å, 2 Ba at 2.99–3.31 Å
O ×4 at 0.2635 0.7699 0.7230; neighbours 2 Co at 1.93 Å, 1 Y at 2.24 Å, 2 Ba at 2.81–3.50 Å
O ×4 at 0.2580 0.2461 0.7635; neighbours 2 Co at 1.86–1.98 Å, 1 Y at 2.27 Å, 2 Ba at 2.95–3.32 Å
O ×4 at 0.9936 0.0012 0.2522; neighbours 4 Co at 1.91–1.99 Å
O ×4 at 0.4215 0.6695 0.9955; neighbours 2 Co at 1.94 Å, 1 Y at 2.23 Å, 2 Ba at 2.71–3.59 Å
O ×4 at 0.7728 0.8960 0.9950; neighbours 2 Co at 1.87–1.96 Å, 1 Y at 2.28 Å, 2 Ba at 2.84–3.43 Å
O ×4 at 0.2757 0.9487 0.0035; neighbours 2 Co at 1.94 Å, 1 Y at 2.25 Å, 2 Ba at 2.73–3.54 Å
Volume 175.5 Å³ per formula unit, formation energy −613 kcal/mol